## Relaxed crystal structures (calculated, machine-learned potential, ±1.2 kcal/mol per atom)

### Li14P2N6O3
Space group P-3 (No. 147), 25 atoms in the conventional cell
Cell: a = 5.618 Å, c = 7.944 Å
Li ×6 at 0.3774 0.0811 0.0911; neighbours 4 N at 2.00–2.12 Å
Li ×6 at 0.0480 0.3530 0.5890; neighbours 1 N at 1.96 Å, 3 O at 1.99–2.11 Å
Li ×2 at 0.0000 0.0000 0.2500; neighbours 1 O at 1.99 Å, 3 N at 2.03 Å
P ×2 at 0.6667 0.3333 0.7712; neighbours 3 N at 1.62 Å, 1 O at 1.73 Å
N ×6 at 0.3759 0.0693 0.8246; neighbours 1 P at 1.62 Å, 6 Li at 1.96–2.12 Å
O ×2 at 0.6667 0.3333 0.5531; neighbours 1 P at 1.73 Å, 6 Li at 2.03–2.11 Å
O ×1 at 0.0000 0.0000 0.5000; neighbours 8 Li at 1.99 Å
Volume 217.1 Å³ per formula unit, formation energy -745 kcal/mol

---

### Ti3O4
Space group I4/mmm (No. 139), 14 atoms in the conventional cell
Cell: a = 4.115 Å, c = 8.156 Å
Ti ×4 at 0.0000 0.5000 0.7500; neighbours 6 O at 2.04–2.06 Å, 4 Ti at 2.90 Å
Ti ×2 at 0.5000 0.5000 0.0000; neighbours 6 O at 2.06–2.08 Å, 8 Ti at 2.90 Å
O ×4 at 0.5000 0.0000 0.0000; neighbours 4 Ti at 2.04–2.06 Å
O ×4 at 0.5000 0.5000 0.7447; neighbours 5 Ti at 2.06–2.08 Å
Volume 69.1 Å³ per formula unit, formation energy -485 kcal/mol

---

### CaPd3V4O12
Space group Im-3 (No. 204), 40 atoms in the conventional cell
Cell: a = 7.366 Å
Ca ×2 at 0.0000 0.0000 0.0000; neighbours 12 O at 2.55 Å
V ×8 at 0.2500 0.2500 0.7500; neighbours 6 O at 1.93 Å
Pd ×6 at 0.0000 0.5000 0.0000; neighbours 4 O at 2.03 Å
O ×24 at 0.2057 0.5000 0.6835; neighbours 2 V at 1.93 Å, 1 Pd at 2.03 Å, 1 Ca at 2.55 Å
Volume 199.8 Å³ per formula unit, formation energy -915 kcal/mol
Same arrangement of atoms: Cu3CeMn4O12, Cu3GdFe4O12, CaCu3V4O12, CaCu3Sb4O12

---

### BaSrPdO2F2
Space group I4mm (No. 107), 14 atoms in the conventional cell
Cell: a = 4.059 Å, c = 13.449 Å
Ba ×2 at 0.0000 0.0000 0.3624; neighbours 4 F at 2.59 Å, 4 O at 2.86 Å
Sr ×2 at 0.5000 0.5000 0.1352; neighbours 4 F at 2.49 Å, 4 O at 2.62 Å
Pd ×2 at 0.5000 0.5000 0.4937; neighbours 4 O at 2.04 Å
O ×4 at 0.5000 0.0000 0.0120; neighbours 2 Pd at 2.04 Å, 2 Sr at 2.62 Å, 2 Ba at 2.86 Å
F ×4 at 0.5000 0.0000 0.2423; neighbours 2 Sr at 2.49 Å, 2 Ba at 2.59 Å
Volume 110.8 Å³ per formula unit, formation energy -456 kcal/mol

---

### CaCr2O5
Space group Cmcm (No. 63), 32 atoms in the conventional cell
Cell: a = 3.902 Å, b = 10.891 Å, c = 10.588 Å
Ca ×4 at 0.5000 0.4020 0.7500; neighbours 6 O at 2.25–2.49 Å
Cr ×8 at 0.0000 0.2103 0.5938; neighbours 5 O at 1.64–2.00 Å
O ×4 at 0.5000 0.2042 0.2500; neighbours 2 Cr at 1.90 Å, 2 Ca at 2.27 Å
O ×8 at 0.0000 0.2523 0.0763; neighbours 3 Cr at 1.86–2.00 Å, 1 Ca at 2.49 Å
O ×8 at 0.0000 0.0607 0.6141; neighbours 1 Cr at 1.64 Å, 1 Ca at 2.25 Å
Volume 112.5 Å³ per formula unit, formation energy -416 kcal/mol

---

### CsScH2As2O8
Space group P-1 (No. 2), 42 atoms in the conventional cell
Cell: a = 7.460 Å, b = 9.371 Å, c = 10.013 Å, α = 65.36 °, β = 70.71 °, γ = 70.23 °
Cs ×1 at 0.5000 0.0000 0.0000; neighbours 14 O at 2.96–4.00 Å
Cs ×2 at 0.6265 0.1641 0.5278; neighbours 13 O at 3.00–4.06 Å
Sc ×1 at 0.0000 0.5000 0.5000; neighbours 6 O at 2.04–2.15 Å
Sc ×2 at 0.7951 0.2783 0.0566; neighbours 6 O at 2.04–2.13 Å
As ×2 at 0.5443 0.4425 0.7816; neighbours 4 O at 1.65–1.73 Å
As ×2 at 0.0834 0.1230 0.7668; neighbours 4 O at 1.66–1.74 Å
As ×2 at 0.9069 0.6502 0.7837; neighbours 4 O at 1.65–1.73 Å
H ×2 at 0.2751 0.4434 0.7118; neighbours 1 O at 0.99 Å
H ×2 at 0.9220 0.9582 0.7719; neighbours 1 O at 0.99 Å
H ×2 at 0.6026 0.7372 0.7422; neighbours 1 O at 0.99 Å
O ×2 at 0.5934 0.3062 0.9433; neighbours 1 As at 1.65 Å, 1 Sc at 2.06 Å, 1 Cs at 2.96 Å
O ×2 at 0.3972 0.3667 0.7390; neighbours 1 H at 0.99 Å, 1 As at 1.73 Å, 3 Cs at 3.13–4.06 Å
O ×2 at 0.4319 0.6293 0.7842; neighbours 1 As at 1.67 Å, 1 Sc at 2.13 Å, 1 Cs at 3.00 Å
O ×2 at 0.7412 0.4536 0.6423; neighbours 1 As at 1.66 Å, 1 Sc at 2.04 Å, 2 Cs at 3.77–3.82 Å
O ×2 at 0.0221 0.1806 0.9151; neighbours 1 As at 1.66 Å, 1 Sc at 2.04 Å, 1 Cs at 3.61 Å
O ×2 at 0.1531 0.2647 0.6060; neighbours 1 As at 1.66 Å, 1 Sc at 2.11 Å, 1 Cs at 3.24 Å
O ×2 at 0.2584 0.9513 0.7915; neighbours 1 As at 1.68 Å, 1 Sc at 2.13 Å, 3 Cs at 3.41–3.61 Å
O ×2 at 0.8857 0.0768 0.7503; neighbours 1 H at 0.99 Å, 1 As at 1.74 Å, 2 Cs at 3.10–3.19 Å
O ×2 at 0.0625 0.5763 0.6509; neighbours 1 As at 1.67 Å, 1 Sc at 2.15 Å, 1 Cs at 3.46 Å
O ×2 at 0.0104 0.7652 0.8109; neighbours 1 As at 1.67 Å, 1 Sc at 2.11 Å, 2 Cs at 3.54–4.00 Å
O ×2 at 0.8239 0.5114 0.9392; neighbours 1 As at 1.65 Å, 1 Sc at 2.05 Å
O ×2 at 0.7085 0.7915 0.7162; neighbours 1 H at 0.99 Å, 1 As at 1.73 Å, 3 Cs at 3.15–3.86 Å
Volume 194.6 Å³ per formula unit, formation energy -661 kcal/mol

---

## Relaxed crystal structures (±5 kJ/mol per atom)

H5PNO4
Space group P2_1/c (No. 14), 44 atoms in the conventional cell
Cell: a = 4.426 Å, b = 8.005 Å, c = 10.645 Å, β = 101.04 °
P ×4 at 0.0149 0.6696 0.6764; neighbours 4 O at 1.50–1.58 Å
H ×4 at 0.1523 0.3482 0.6999; neighbours 1 O at 0.99 Å
H ×4 at 0.4436 0.0563 0.8603; neighbours 1 O at 0.99 Å
H ×4 at 0.4521 0.5723 0.8735; neighbours 1 N at 1.04 Å
H ×4 at 0.3576 0.6574 0.0095; neighbours 1 N at 1.05 Å
H ×4 at 0.7386 0.6231 0.0025; neighbours 1 N at 1.04 Å
N ×4 at 0.5129 0.5812 0.9730; neighbours 3 H at 1.04 Å, 1 N at 1.43 Å
O ×4 at 0.0928 0.8158 0.6003; neighbours 1 P at 1.50 Å
O ×4 at 0.0824 0.2298 0.6962; neighbours 1 H at 0.99 Å, 1 P at 1.58 Å
O ×4 at 0.2717 0.0802 0.9053; neighbours 1 H at 0.99 Å, 1 P at 1.57 Å
O ×4 at 0.2709 0.5431 0.7162; neighbours 1 P at 1.52 Å
Volume 92.5 Å³ per formula unit, formation energy -1387 kJ/mol

AlO3
Space group P-31m (No. 162), 8 atoms in the conventional cell
Cell: a = 5.684 Å, c = 4.381 Å
Al ×2 at 0.3333 0.6667 0.0000; neighbours 6 O at 1.83 Å
O ×6 at 0.5526 0.0000 0.8306; neighbours 2 Al at 1.83 Å
Volume 61.3 Å³ per formula unit, formation energy -603 kJ/mol

Ca2NiWO6
Space group Pnnm (No. 58), 20 atoms in the conventional cell
Cell: a = 5.133 Å, b = 5.498 Å, c = 9.699 Å
Ca ×4 at 0.0000 0.0000 0.1826; neighbours 6 O at 2.34–2.38 Å
Ni ×2 at 0.0000 0.0000 0.5000; neighbours 6 O at 2.05–2.17 Å, 2 W at 2.57 Å
W ×2 at 0.5000 0.0000 0.5000; neighbours 6 O at 1.90–1.94 Å, 2 Ni at 2.57 Å
O ×4 at 0.7924 0.2145 0.0000; neighbours 1 W at 1.90 Å, 1 Ni at 2.17 Å, 2 Ca at 2.38 Å
O ×8 at 0.7324 0.1342 0.3621; neighbours 1 W at 1.94 Å, 1 Ni at 2.05 Å, 2 Ca at 2.34–2.38 Å
Volume 136.9 Å³ per formula unit, formation energy -2411 kJ/mol

VCr3
Space group Fm-3m (No. 225), 16 atoms in the conventional cell
Cell: a = 5.804 Å
V ×4 at 0.5000 0.5000 0.0000; neighbours 14 Cr at 2.51–2.90 Å
Cr ×8 at 0.7500 0.2500 0.7500; neighbours 10 Cr at 2.51–2.90 Å, 4 V at 2.51 Å
Cr ×4 at 0.0000 0.5000 0.0000; neighbours 8 Cr at 2.51 Å, 6 V at 2.90 Å
Volume 48.9 Å³ per formula unit, formation energy -15 kJ/mol